# Coordination of Ru by F alone, 53 crystal sites (calculated, from a machine-learned potential)

| neighbours | share |
| --- | --- |
| 6 | 96% |
| other | 4% |